## Mixtures of solids and their lowest-energy products at 0 K (computed, from a machine-learned potential)

Cs2S + Ba = 2 Cs + BaS
Formation energies (eV): Cs2S -3.743; Ba 0.000; Cs 0.000; BaS -4.907.
ΔE = 2×(0.000) + 1×(-4.907) − 1×(-3.743) − 1×(0.000) ≈ -1.16 ± 0.14 eV

HF + FeF3: no products of lower energy found


RbCl + SbCl3: no products of lower energy found
NdBr3 + CoBr2: no products of lower energy found
ZnSe + HfSe2: no products of lower energy found
Sm2Se3 + Ag: no products of lower energy found
CrCl3 + Lu = Cr + LuCl3   -96 ± 2 kcal/mol
TbBr3 + Sn: no products of lower energy found


Sb2O5 + 5 Mg -> 2 Sb + 5 MgO
Formation energies (eV): Sb2O5 -10.552; Mg 0.000; Sb 0.000; MgO -6.257.
ΔE = 2×(0.000) + 5×(-6.257) − 1×(-10.552) − 5×(0.000) ≈ -20.73 ± 0.2 eV

SrO + 3 Mg -> MgO + SrMg2
Formation energies (eV): SrO -6.15; Mg 0.00; MgO -6.26; SrMg2 -0.34.
ΔE = 1×(-6.26) + 1×(-0.34) − 1×(-6.15) − 3×(0.00) = -0.45 ± 0.1 eV

ErI3 + BI3: no products of lower energy found

WO2 + Hf -> W + HfO2
Formation energies (eV): WO2 -6.15; Hf 0.00; W 0.00; HfO2 -11.63.
ΔE = 1×(0.00) + 1×(-11.63) − 1×(-6.15) − 1×(0.00) = -5.48 ± 0.08 eV

Ho2Te3 + EuTe: no products of lower energy found

3 SnF4 + 4 In -> 3 Sn + 4 InF3
Formation energies (eV): SnF4 -12.912; In 0.000; Sn 0.000; InF3 -10.994.
ΔE = 3×(0.000) + 4×(-10.994) − 3×(-12.912) − 4×(0.000) ≈ -5.24 ± 0.4 eV